Crystal structures (computed, machine-learned potential, ±5 kJ/mol per atom)

### CsC10
Space group Im-3 (No. 204), 132 atoms in the conventional cell
Cell: a = 11.682 Å
Cs ×12 at 0.5000 0.0000 0.7218; neighbours 22 C at 3.34–3.66 Å, 5 Cs at 4.16–5.18 Å
C ×24 at 0.9391 0.7017 0.0000; neighbours 3 C at 1.42–1.44 Å, 3 Cs at 3.46–3.57 Å
C ×48 at 0.7401 0.9000 0.8775; neighbours 3 C at 1.42–1.44 Å, 2 Cs at 3.46–3.54 Å
C ×48 at 0.7781 0.8020 0.9383; neighbours 3 C at 1.42–1.44 Å, 2 Cs at 3.34–3.66 Å
Volume 132.9 Å³ per formula unit, formation energy 215 kJ/mol
Same arrangement of atoms: SmC10, KC10, EuC10, SrC10

### CsC
Space group Pnma (No. 62), 16 atoms in the conventional cell
Cell: a = 9.574 Å, b = 4.940 Å, c = 10.239 Å
Cs ×4 at 0.4865 0.2500 0.3294; neighbours 5 C at 3.29–3.43 Å, 12 Cs at 3.98–5.06 Å
Cs ×4 at 0.6588 0.7500 0.0709; neighbours 7 C at 3.24–3.48 Å, 16 Cs at 3.98–6.03 Å
C ×4 at 0.2094 0.7500 0.0928; neighbours 1 C at 1.27 Å, 6 Cs at 3.24–3.48 Å
C ×4 at 0.1739 0.2500 0.6514; neighbours 1 C at 1.27 Å, 6 Cs at 3.26–3.43 Å
Volume 60.5 Å³ per formula unit, formation energy 25 kJ/mol

### Cs2Cu3C3N7
Space group P-1 (No. 2), 30 atoms in the conventional cell
Cell: a = 8.090 Å, b = 8.332 Å, c = 8.994 Å, α = 90.34 °, β = 113.81 °, γ = 92.08 °
Cs ×2 at 0.5778 0.4354 0.7789; neighbours 11 N at 3.10–3.90 Å
Cs ×2 at 0.8018 0.0880 0.2461; neighbours 10 N at 3.09–4.01 Å
Cu ×2 at 0.0511 0.2862 0.9387; neighbours 1 C at 1.93 Å, 3 N at 1.96–2.11 Å
Cu ×2 at 0.3949 0.1110 0.4174; neighbours 2 N at 1.86–2.01 Å, 1 C at 1.87 Å
Cu ×2 at 0.9855 0.3989 0.6222; neighbours 1 C at 1.88 Å, 2 N at 1.96 Å
C ×2 at 0.2974 0.2433 0.9775; neighbours 1 N at 1.17 Å, 1 Cu at 1.93 Å
C ×2 at 0.5958 0.2509 0.4589; neighbours 1 N at 1.18 Å, 1 Cu at 1.87 Å
C ×2 at 0.1440 0.2896 0.5547; neighbours 1 N at 1.17 Å, 1 Cu at 1.88 Å
N ×2 at 0.7294 0.3325 0.5087; neighbours 1 C at 1.18 Å, 1 Cu at 1.96 Å, 3 Cs at 3.26–3.44 Å
N ×2 at 0.2322 0.2104 0.5096; neighbours 1 C at 1.17 Å, 1 Cu at 2.01 Å, 3 Cs at 3.36–3.44 Å
N ×2 at 0.4502 0.2316 0.0025; neighbours 1 C at 1.17 Å, 4 Cs at 3.09–3.48 Å
N ×2 at 0.8727 0.1112 0.8309; neighbours 1 N at 1.14 Å, 1 Cu at 1.96 Å, 3 Cs at 3.46–4.01 Å
N ×2 at 0.0023 0.3628 0.1231; neighbours 1 N at 1.18 Å, 1 Cu at 1.96 Å, 3 Cs at 3.21–3.65 Å
N ×2 at 0.7668 0.0170 0.7531; neighbours 1 N at 1.14 Å, 1 Cu at 1.86 Å, 2 Cs at 3.63–3.90 Å
N ×2 at 0.9925 0.4900 0.1767; neighbours 1 N at 1.18 Å, 2 Cu at 1.97–2.11 Å, 3 Cs at 3.37–3.80 Å
Volume 277.1 Å³ per formula unit, formation energy 118 kJ/mol

### Cs3SrCu2C7N7S7
Space group I-42m (No. 121), 108 atoms in the conventional cell
Cell: a = 10.797 Å, c = 19.546 Å
Cs ×8 at 0.2330 0.7670 0.7030; neighbours 6 N at 3.15–4.12 Å, 6 S at 3.56–3.91 Å
Cs ×4 at 0.5000 0.0000 0.0000; neighbours 8 S at 3.61–3.96 Å, 4 N at 3.97 Å
Sr ×4 at 0.0000 0.0000 0.9036; neighbours 9 N at 2.69–2.80 Å
Cu ×8 at 0.8509 0.8509 0.5952; neighbours 4 S at 2.32–2.38 Å
C ×16 at 0.6836 0.0720 0.8540; neighbours 1 N at 1.17 Å, 1 S at 1.65 Å
C ×4 at 0.5000 0.5000 0.7944; neighbours 1 N at 1.17 Å, 1 S at 1.66 Å
C ×8 at 0.2083 0.2083 0.9942; neighbours 1 N at 1.17 Å, 1 S at 1.65 Å
S ×16 at 0.9299 0.6737 0.6527; neighbours 1 C at 1.65 Å, 1 Cu at 2.38 Å, 3 Cs at 3.56–3.61 Å
S ×8 at 0.3150 0.3150 0.9797; neighbours 1 C at 1.65 Å, 1 Cu at 2.32 Å, 3 Cs at 3.65–3.96 Å
S ×4 at 0.5000 0.5000 0.8795; neighbours 1 C at 1.66 Å, 2 Cu at 2.33 Å, 2 Cs at 3.91 Å
N ×8 at 0.8676 0.1324 0.9971; neighbours 1 C at 1.17 Å, 2 Sr at 2.73–2.80 Å
N ×4 at 0.5000 0.5000 0.7345; neighbours 1 C at 1.17 Å, 1 Sr at 2.70 Å, 4 Cs at 3.76–4.12 Å
N ×16 at 0.9999 0.2354 0.8592; neighbours 1 C at 1.17 Å, 1 Sr at 2.69 Å, 3 Cs at 3.15–3.97 Å
Volume 569.6 Å³ per formula unit, formation energy -951 kJ/mol

### CsGaH6C2F2
Space group C2/c (No. 15), 96 atoms in the conventional cell
Cell: a = 19.414 Å, b = 8.973 Å, c = 8.039 Å, β = 113.70 °
Cs ×8 at 0.3363 0.8577 0.7391; neighbours 5 F at 2.87–3.23 Å, 4 C at 3.66–3.89 Å
Ga ×8 at 0.3781 0.2821 0.7766; neighbours 2 F at 1.85 Å, 2 C at 1.96 Å
H ×8 at 0.2968 0.5189 0.6699; neighbours 1 C at 1.09 Å
H ×8 at 0.3668 0.5155 0.5813; neighbours 1 C at 1.09 Å
H ×8 at 0.2859 0.4015 0.4848; neighbours 1 C at 1.09 Å
H ×8 at 0.4815 0.3792 0.0786; neighbours 1 C at 1.09 Å
H ×8 at 0.4783 0.1816 0.0701; neighbours 1 C at 1.09 Å
H ×8 at 0.0199 0.7808 0.9445; neighbours 1 C at 1.09 Å
C ×8 at 0.3269 0.4470 0.6122; neighbours 3 H at 1.09 Å, 1 Ga at 1.97 Å, 3 Cs at 3.73–3.89 Å
C ×8 at 0.4741 0.2826 0.9906; neighbours 3 H at 1.09 Å, 1 Ga at 1.96 Å, 1 Cs at 3.66 Å
F ×8 at 0.3070 0.1915 0.8450; neighbours 1 Ga at 1.87 Å, 3 Cs at 2.98–3.23 Å
F ×8 at 0.3842 0.1292 0.6287; neighbours 1 Ga at 1.85 Å, 2 Cs at 2.87–2.89 Å
Volume 160.3 Å³ per formula unit, formation energy -1119 kJ/mol

### CsMo2H2C7S7O21F21
Space group P2_1/m (No. 11), 122 atoms in the conventional cell
Cell: a = 11.471 Å, b = 14.902 Å, c = 11.534 Å, β = 114.62 °
Cs ×2 at 0.1143 0.2500 0.0616; neighbours 9 O at 2.97–3.32 Å
Mo ×4 at 0.5619 0.1787 0.9781; neighbours 1 Mo at 2.13 Å, 5 O at 2.13–2.58 Å
H ×4 at 0.2163 0.0047 0.1734; neighbours 1 O at 1.00 Å
C ×2 at 0.6460 0.2500 0.6469; neighbours 3 F at 1.32 Å, 1 S at 1.83 Å
C ×2 at 0.7897 0.2500 0.3494; neighbours 3 F at 1.32 Å, 1 S at 1.83 Å
C ×2 at 0.1979 0.2500 0.6259; neighbours 3 F at 1.32 Å, 1 S at 1.83 Å
C ×4 at 0.5441 0.0362 0.2904; neighbours 3 F at 1.32 Å, 1 S at 1.84 Å
C ×4 at 0.0715 0.0208 0.3411; neighbours 3 F at 1.32 Å, 1 S at 1.83 Å
S ×2 at 0.7106 0.2500 0.8213; neighbours 3 O at 1.42–1.47 Å, 1 C at 1.83 Å
S ×2 at 0.8148 0.2500 0.2024; neighbours 3 O at 1.42–1.47 Å, 1 C at 1.83 Å
S ×2 at 0.2988 0.2500 0.7978; neighbours 3 O at 1.42–1.48 Å, 1 C at 1.83 Å
S ×4 at 0.4187 0.0655 0.1334; neighbours 3 O at 1.43–1.47 Å, 1 C at 1.84 Å
S ×4 at 0.0330 0.9886 0.1758; neighbours 3 O at 1.42–1.54 Å, 1 C at 1.83 Å
O ×4 at 0.3789 0.1689 0.8176; neighbours 1 S at 1.48 Å, 1 Mo at 2.15 Å
O ×4 at 0.4689 0.1475 0.1001; neighbours 1 S at 1.47 Å, 1 Mo at 2.14 Å
O ×4 at 0.6538 0.1696 0.8513; neighbours 1 S at 1.47 Å, 1 Mo at 2.13 Å
O ×4 at 0.7460 0.1689 0.1352; neighbours 1 S at 1.47 Å, 1 Mo at 2.14 Å
O ×2 at 0.9492 0.2500 0.2397; neighbours 1 S at 1.42 Å, 1 Cs at 3.32 Å
O ×4 at 0.4088 0.9900 0.0529; neighbours 1 S at 1.43 Å, 1 Mo at 2.58 Å
O ×2 at 0.8457 0.2500 0.8656; neighbours 1 S at 1.42 Å, 1 Cs at 2.97 Å
O ×4 at 0.3077 0.0847 0.1581; neighbours 1 S at 1.44 Å, 1 Cs at 3.19 Å
O ×2 at 0.2140 0.2500 0.8588; neighbours 1 S at 1.42 Å, 1 Cs at 3.00 Å
O ×4 at 0.1655 0.9562 0.1900; neighbours 1 H at 1.00 Å, 1 S at 1.54 Å
O ×4 at 0.9969 0.0692 0.1033; neighbours 1 S at 1.42 Å, 1 Cs at 3.14 Å
O ×4 at 0.9496 0.9139 0.1480; neighbours 1 S at 1.42 Å, 1 Cs at 3.30 Å
F ×4 at 0.6867 0.1777 0.6087; neighbours 1 C at 1.32 Å
F ×2 at 0.5193 0.2500 0.5977; neighbours 1 C at 1.32 Å
F ×4 at 0.6555 0.0275 0.2829; neighbours 1 C at 1.32 Å
F ×4 at 0.5140 0.9594 0.3293; neighbours 1 C at 1.33 Å
F ×4 at 0.5532 0.0996 0.3741; neighbours 1 C at 1.32 Å
F ×4 at 0.8420 0.1778 0.4171; neighbours 1 C at 1.32 Å
F ×4 at 0.1249 0.1776 0.5970; neighbours 1 C at 1.32 Å
F ×2 at 0.6649 0.2500 0.3189; neighbours 1 C at 1.32 Å
F ×2 at 0.2694 0.2500 0.5610; neighbours 1 C at 1.32 Å
F ×4 at 0.1239 0.9526 0.4185; neighbours 1 C at 1.32 Å
F ×4 at 0.9656 0.0455 0.3511; neighbours 1 C at 1.32 Å
F ×4 at 0.1539 0.0887 0.3739; neighbours 1 C at 1.33 Å
Volume 896.2 Å³ per formula unit, formation energy -8975 kJ/mol

### CsCO2F2
Space group Pnma (No. 62), 24 atoms in the conventional cell
Cell: a = 9.644 Å, b = 5.683 Å, c = 7.777 Å
Cs ×4 at 0.1793 0.7500 0.6528; neighbours 6 O at 3.10–3.20 Å, 6 F at 3.12–3.69 Å
C ×4 at 0.0660 0.7500 0.1834; neighbours 2 O at 1.30 Å, 2 F at 1.39–1.41 Å
O ×8 at 0.0767 0.5688 0.2851; neighbours 1 C at 1.30 Å, 3 Cs at 3.10–3.20 Å
F ×4 at 0.4445 0.7500 0.4132; neighbours 1 C at 1.39 Å, 3 Cs at 3.16–3.69 Å
F ×4 at 0.1678 0.7500 0.0535; neighbours 1 C at 1.41 Å, 3 Cs at 3.12–3.29 Å
Volume 106.6 Å³ per formula unit, formation energy -989 kJ/mol

### Cs2PtC2O4F4
Space group C2/m (No. 12), 52 atoms in the conventional cell
Cell: a = 14.414 Å, b = 6.236 Å, c = 9.620 Å, β = 90.44 °
Cs ×4 at 0.2280 0.5000 0.3341; neighbours 8 F at 3.08–3.18 Å, 4 O at 3.11–3.22 Å
Cs ×4 at 0.4550 0.5000 0.7091; neighbours 7 F at 3.00–3.17 Å, 4 O at 3.13–3.30 Å
Pt ×4 at 0.3846 0.0000 0.3087; neighbours 4 F at 1.93–1.96 Å, 2 O at 1.97 Å
C ×8 at 0.3599 0.1245 0.0374; neighbours 2 O at 1.21–1.31 Å, 1 C at 1.55 Å
O ×8 at 0.3725 0.7854 0.1595; neighbours 1 C at 1.31 Å, 1 Pt at 1.97 Å, 2 Cs at 3.22–3.30 Å
O ×8 at 0.1496 0.2757 0.0693; neighbours 1 C at 1.21 Å, 2 Cs at 3.11–3.13 Å
F ×8 at 0.3945 0.7751 0.4498; neighbours 1 Pt at 1.96 Å, 4 Cs at 3.08–3.17 Å
F ×4 at 0.2489 0.5000 0.6630; neighbours 1 Pt at 1.95 Å, 4 Cs at 3.00–3.18 Å
F ×4 at 0.0169 0.5000 0.2802; neighbours 1 Pt at 1.93 Å, 3 Cs at 3.08–3.15 Å
Volume 216.2 Å³ per formula unit, formation energy -2246 kJ/mol